## Relaxed crystal structures (computed, machine-learned potential, ±5 kJ/mol per atom)

Sc2NiPd
Space group Fm-3m (No. 225), 16 atoms in the conventional cell
Cell: a = 6.448 Å
Sc ×8 at 0.7500 0.2500 0.2500; neighbours 4 Pd at 2.79 Å, 4 Ni at 2.79 Å, 6 Sc at 3.22 Å
Ni ×4 at 0.5000 0.0000 0.5000; neighbours 8 Sc at 2.79 Å, 6 Pd at 3.22 Å
Pd ×4 at 0.5000 0.0000 0.0000; neighbours 8 Sc at 2.79 Å, 6 Ni at 3.22 Å
Volume 67.0 Å³ per formula unit, formation energy −271 kJ/mol

NiPdSi
Space group P-62m (No. 189), 9 atoms in the conventional cell
Cell: a = 6.087 Å, c = 3.465 Å
Si ×2 at 0.6667 0.3333 0.5000; neighbours 3 Ni at 2.31 Å, 6 Pd at 2.54 Å
Si ×1 at 0.0000 0.0000 0.0000; neighbours 6 Ni at 2.32 Å, 3 Pd at 2.44 Å
Ni ×3 at 0.7464 0.7464 0.5000; neighbours 4 Si at 2.31 Å, 2 Ni at 2.67 Å, 6 Pd at 2.72–2.75 Å
Pd ×3 at 0.4010 0.4010 0.0000; neighbours 5 Si at 2.44–2.54 Å, 6 Ni at 2.72–2.75 Å, 6 Pd at 3.22–3.46 Å
Volume 37.1 Å³ per formula unit, formation energy −185 kJ/mol

NiPdSi2
Space group Pmc2_1 (No. 26), 8 atoms in the conventional cell
Cell: a = 3.320 Å, b = 5.886 Å, c = 5.410 Å
Si ×2 at 0.5000 0.8064 0.3237; neighbours 2 Ni at 2.32 Å, 4 Pd at 2.46–2.52 Å
Si ×2 at 0.0000 0.6554 0.6802; neighbours 4 Ni at 2.31–2.44 Å, 2 Pd at 2.39–2.60 Å
Ni ×2 at 0.5000 0.4444 0.4934; neighbours 6 Si at 2.31–2.44 Å, 2 Pd at 2.78 Å, 2 Ni at 2.78 Å
Pd ×2 at 0.0000 0.0664 0.5027; neighbours 6 Si at 2.39–2.60 Å, 2 Ni at 2.78 Å, 4 Pd at 2.82–3.32 Å
Volume 52.9 Å³ per formula unit, formation energy −190 kJ/mol

NiPd2Te2
Space group Ibam (No. 72), 20 atoms in the conventional cell
Cell: a = 6.271 Å, b = 11.123 Å, c = 5.155 Å
Ni ×4 at 0.0000 0.5000 0.7500; neighbours 4 Te at 2.52 Å, 2 Ni at 2.58 Å, 4 Pd at 2.86 Å
Te ×8 at 0.2236 0.3522 0.5000; neighbours 2 Ni at 2.52 Å, 5 Pd at 2.63–2.94 Å
Pd ×8 at 0.8639 0.1040 0.0000; neighbours 5 Te at 2.63–2.94 Å, 2 Ni at 2.86 Å, 5 Pd at 2.87–3.46 Å
Volume 89.9 Å³ per formula unit, formation energy −184 kJ/mol

Y2NiPd
Space group P4/mmm (No. 123), 4 atoms in the conventional cell
Cell: a = 4.848 Å, c = 3.432 Å
Y ×2 at 0.0000 0.5000 0.5000; neighbours 4 Pd at 2.97 Å, 4 Ni at 2.97 Å, 6 Y at 3.43 Å
Ni ×1 at 0.0000 0.0000 0.0000; neighbours 8 Y at 2.97 Å
Pd ×1 at 0.5000 0.5000 0.0000; neighbours 8 Y at 2.97 Å, 2 Pd at 3.43 Å
Volume 80.7 Å³ per formula unit, formation energy −242 kJ/mol

NiPd2Zn
Space group Cm (No. 8), 8 atoms in the conventional cell
Cell: a = 9.083 Å, b = 2.792 Å, c = 4.384 Å, β = 107.32 °
Zn ×2 at 0.8839 0.0000 0.7243; neighbours 2 Ni at 2.55 Å, 7 Pd at 2.58–2.63 Å, 2 Zn at 2.79 Å
Ni ×2 at 0.1167 0.5000 0.0278; neighbours 2 Zn at 2.55 Å, 7 Pd at 2.57–2.63 Å, 2 Ni at 2.79 Å
Pd ×2 at 0.1340 0.0000 0.5391; neighbours 3 Zn at 2.58–2.63 Å, 4 Ni at 2.60 Å, 6 Pd at 2.79–3.06 Å
Pd ×2 at 0.8658 0.5000 0.2089; neighbours 3 Ni at 2.57–2.63 Å, 4 Zn at 2.59–2.62 Å, 6 Pd at 2.79–3.06 Å
Volume 53.1 Å³ per formula unit, formation energy −117 kJ/mol